Polymorphs of Li4V3OF11 (calculated, ±12 kJ/mol)

A) P1, 200.7 Å³ per formula unit, energy above the lowest 12.3 kJ/mol
   Li: 2 to 6 F at 1.76–2.34 Å, 0 to 2 O at 1.94–2.09 Å
   V: 0 to 2 O at 1.85–1.88 Å, 4 to 6 F at 1.86–2.18 Å
   O: 2 V at 1.85–1.88 Å, 2 Li at 1.94–2.09 Å
   F: 1 to 2 V at 1.86–2.18 Å, 0 to 3 Li at 1.76–2.34 Å
B) P1, 212.1 Å³ per formula unit, energy above the lowest 78.6 kJ/mol
   Li: 3 to 5 F at 1.81–2.33 Å, 0 to 2 O at 1.97–2.43 Å
   V: 4 to 6 F at 1.83–2.12 Å, 0 to 2 O at 1.69–2.11 Å
   O: 2 V at 1.69–2.11 Å, 2 Li at 1.97–2.43 Å
   F: 0 to 3 Li at 1.81–2.33 Å, 1 to 2 V at 1.83–2.12 Å
C) P1, 195.7 Å³ per formula unit, energy above the lowest 0.0 kJ/mol
   Li: 5 to 6 F at 1.81–2.32 Å
   V: 5 to 6 F at 1.89–2.17 Å, 1 O at 1.87–1.96 Å
   O: 3 V at 1.87–1.96 Å
   F: 1 to 2 V at 1.89–2.17 Å, 0 to 3 Li at 1.81–2.32 Å
D) P-1, 212.3 Å³ per formula unit, energy above the lowest 25.7 kJ/mol
   Li: 4 to 5 F at 1.81–2.29 Å, 0 to 1 O at 1.96–2.37 Å
   V: 0 to 1 O at 1.85 Å, 5 to 6 F at 1.86–2.05 Å
   O: 2 V at 1.85 Å, 2 Li at 1.96–2.37 Å
   F: 1 to 2 V at 1.86–2.05 Å, 0 to 3 Li at 1.81–2.29 Å
E) P1, 203.7 Å³ per formula unit, energy above the lowest 42.9 kJ/mol
   Li: 3 to 6 F at 1.78–2.29 Å, 0 to 1 O at 1.91–2.13 Å
   V: 0 to 1 O at 1.85–1.88 Å, 5 to 6 F at 1.86–2.08 Å
   O: 2 V at 1.85–1.88 Å, 2 Li at 1.91–2.13 Å
   F: 1 to 2 V at 1.86–2.08 Å, 0 to 3 Li at 1.78–2.29 Å
F) P1, 213.9 Å³ per formula unit, energy above the lowest 68.7 kJ/mol
   Li: 2 to 5 F at 1.80–2.29 Å, 0 to 2 O at 1.85–2.33 Å
   V: 0 to 1 O at 1.78–1.86 Å, 5 to 6 F at 1.82–2.09 Å
   O: 1 to 2 V at 1.78–1.86 Å, 2 to 3 Li at 1.85–2.33 Å
   F: 1 to 2 V at 1.82–2.09 Å, 0 to 3 Li at 1.80–2.29 Å
G) P1, 193.7 Å³ per formula unit, energy above the lowest 17.7 kJ/mol
   Li: 5 to 6 F at 1.82–2.36 Å
   V: 5 to 6 F at 1.90–2.20 Å, 1 O at 1.86–2.03 Å
   O: 3 V at 1.86–2.03 Å
   F: 0 to 3 Li at 1.82–2.36 Å, 1 to 3 V at 1.90–2.20 Å

* * *

Polymorphs of Li4V5O9F (±3 kcal/mol)

A) P1, 179.5 Å³ per formula unit, energy above the lowest 5.1 kcal/mol; a = 5.072 Å, b = 5.115 Å, c = 7.776 Å, α = 70.8 °, β = 71.0 °, γ = 79.6 °
   Li: 5 to 6 O at 2.03–2.29 Å, 0 to 1 F at 2.16–2.19 Å
   V: 5 to 6 O at 1.95–2.07 Å, 0 to 1 F at 2.09–2.16 Å, 0 to 1 V at 2.83 Å
   O: 3 V at 1.95–2.07 Å, 2 to 3 Li at 2.03–2.29 Å
   F: 3 V at 2.09–2.16 Å, 2 Li at 2.16–2.19 Å

B) Cm, 178.9 Å³ per formula unit, energy above the lowest 0.0 kcal/mol; a = 9.808 Å, b = 2.920 Å, c = 12.732 Å, β = 101.1 °
   Li: 5 to 6 O at 2.05–2.30 Å, 0 to 1 F at 1.98 Å
   V: 4 to 6 O at 1.92–2.03 Å, 0 to 2 F at 2.10–2.13 Å
   O: 3 V at 1.92–2.03 Å, 1 to 3 Li at 2.05–2.30 Å
   F: 1 Li at 1.98 Å, 3 V at 2.10–2.13 Å

* * *

Polymorphs of Li4VF6 (±1.7 kcal/mol)

A) Cc, 121.9 Å³ per formula unit, relative energy 16.8 kcal/mol
   Li: 4 F at 1.80–2.03 Å
   V: 6 F at 2.03–2.11 Å
   F: 2 to 3 Li at 1.80–2.03 Å, 1 V at 2.03–2.11 Å

B) P-1, 109.4 Å³ per formula unit, relative energy 1.4 kcal/mol
   Li: 4 to 6 F at 1.79–2.25 Å
   V: 6 F at 2.05–2.08 Å
   F: 2 to 5 Li at 1.79–2.25 Å, 0 to 2 V at 2.05–2.08 Å

C) P2_1/c, 113.5 Å³ per formula unit, relative energy 0.0 kcal/mol
   Li: 4 to 6 F at 1.81–2.29 Å
   V: 6 F at 2.06–2.09 Å
   F: 3 to 4 Li at 1.81–2.29 Å, 1 V at 2.06–2.09 Å

* * *

Polymorphs of Li4VF8 (±7 meV/atom)

A) Pnma, 115.8 Å³ per formula unit, relative energy 26 meV/atom; a = 9.187 Å, b = 9.184 Å, c = 5.490 Å
   Li: 6 F at 1.88–2.11 Å
   V: 8 F at 1.86–2.14 Å
   F: 2 to 4 Li at 1.88–2.11 Å, 1 V at 1.86–2.14 Å

B) P1, 136.6 Å³ per formula unit, relative energy 0 meV/atom; a = 4.945 Å, b = 5.320 Å, c = 5.971 Å, α = 75.7 °, β = 82.0 °, γ = 63.8 °
   Li: 4 to 5 F at 1.82–2.32 Å
   V: 6 F at 1.75–1.90 Å
   F: 0 to 1 V at 1.75–1.90 Å, 0 to 4 Li at 1.82–2.32 Å